Relaxed crystal structures (computed, from a machine-learned potential, ±0.05 eV per atom)

Rh2S3
Space group Pbcn (No. 60), 20 atoms in the conventional cell
Cell: a = 8.437 Å, b = 5.967 Å, c = 6.108 Å
Rh ×8 at 0.3934 0.7511 0.5332; neighbours 6 S at 2.30–2.39 Å
S ×4 at 0.5000 0.4527 0.7500; neighbours 4 Rh at 2.30–2.39 Å
S ×8 at 0.3485 0.8908 0.8931; neighbours 4 Rh at 2.33–2.38 Å
Volume 76.9 Å³ per formula unit, formation energy -2.91 eV per formula unit

---

Rh17S15
Space group Pm-3m (No. 221), 64 atoms in the conventional cell
Cell: a = 9.866 Å
Rh ×24 at 0.8563 0.8563 0.6442; neighbours 4 S at 2.27–2.34 Å
Rh ×6 at 0.5000 0.7366 0.5000; neighbours 4 S at 2.27 Å, 1 Rh at 2.60 Å
Rh ×3 at 0.5000 0.0000 0.5000; neighbours 4 S at 2.36 Å, 2 Rh at 2.60 Å
Rh ×1 at 0.0000 0.0000 0.0000; neighbours 6 S at 2.31 Å
S ×12 at 0.6690 0.0000 0.6690; neighbours 5 Rh at 2.34–2.36 Å
S ×12 at 0.7300 0.7300 0.5000; neighbours 4 Rh at 2.27 Å
S ×6 at 0.0000 0.0000 0.7654; neighbours 5 Rh at 2.31–2.33 Å
Volume 480.1 Å³ per formula unit, formation energy -15.75 eV per formula unit

---

Rh3Sn2S2
Space group R-3m (No. 166), 21 atoms in the conventional cell
Cell: a = 5.627 Å, c = 13.243 Å
Sn ×3 at 0.6667 0.3333 0.3333; neighbours 6 S at 3.30 Å
Sn ×3 at 0.0000 0.0000 0.5000; neighbours 2 S at 2.79 Å
Rh ×9 at 0.5000 0.0000 0.5000; neighbours 2 S at 2.29 Å
S ×6 at 0.0000 0.0000 0.7109; neighbours 3 Rh at 2.29 Å, 4 Sn at 2.79–3.30 Å
Volume 121.1 Å³ per formula unit, formation energy -3.93 eV per formula unit
Same arrangement of atoms: In2Rh3S2, Pd3Pb2S2, Ni3Bi2S2, Pb2Rh3S2

---

RhTa3S6
Space group P6_322 (No. 182), 20 atoms in the conventional cell
Cell: a = 5.717 Å, c = 11.933 Å
Ta ×2 at 0.0000 0.0000 0.0000; neighbours 6 S at 2.46 Å
Ta ×4 at 0.6667 0.3333 0.4975; neighbours 6 S at 2.44–2.51 Å
Rh ×2 at 0.6667 0.3333 0.7500; neighbours 6 S at 2.39 Å
S ×12 at 0.3280 0.9950 0.8682; neighbours 1 Rh at 2.39 Å, 3 Ta at 2.44–2.51 Å
Volume 168.9 Å³ per formula unit, formation energy -11.37 eV per formula unit
Same arrangement of atoms: TiNb3S6, TiNb3Se6, CoTa3S6, MnTa3S6

---

Tl2Rh3S2
Space group R-3m (No. 166), 21 atoms in the conventional cell
Cell: a = 5.615 Å, c = 13.828 Å
Tl ×3 at 0.6667 0.3333 0.3333; neighbours 6 S at 3.31 Å
Tl ×3 at 0.3333 0.6667 0.1667; neighbours 8 S at 3.00–3.62 Å
Rh ×9 at 0.8333 0.1667 0.1667; neighbours 2 S at 2.29 Å
S ×6 at 0.0000 0.0000 0.2834; neighbours 3 Rh at 2.29 Å, 7 Tl at 3.00–3.62 Å
Volume 125.9 Å³ per formula unit, formation energy -2.94 eV per formula unit
Same arrangement of atoms: Ni3In2Se2, Ni3In2S2, Co3In2S2, Ni3Pb2S2

---

Rh2U6S15
Space group Im-3m (No. 229), 92 atoms in the conventional cell
Cell: a = 13.172 Å
U ×24 at 0.7955 0.7955 0.5000; neighbours 8 S at 2.76–2.84 Å
Rh ×8 at 0.7500 0.7500 0.2500; neighbours 6 S at 2.38 Å
S ×48 at 0.8122 0.6300 0.3700; neighbours 1 Rh at 2.38 Å, 3 U at 2.78–2.84 Å
S ×12 at 0.0000 0.5000 0.2500; neighbours 4 U at 2.76 Å
Volume 571.4 Å³ per formula unit, formation energy -36.00 eV per formula unit

---

Rh3Sb
Space group Pm-3m (No. 221), 4 atoms in the conventional cell
Cell: a = 3.904 Å
Sb ×1 at 0.5000 0.5000 0.5000; neighbours 12 Rh at 2.76 Å
Rh ×3 at 0.0000 0.0000 0.5000; neighbours 4 Sb at 2.76 Å, 8 Rh at 2.76 Å
Volume 59.5 Å³ per formula unit, formation energy -1.20 eV per formula unit
Same arrangement of atoms: Pt3Zn, YbPb3, Lu3In, K3Zr

---

Rh2Sb
Space group Pnma (No. 62), 12 atoms in the conventional cell
Cell: a = 5.726 Å, b = 4.160 Å, c = 7.905 Å
Sb ×4 at 0.2150 0.7500 0.3923; neighbours 10 Rh at 2.58–3.18 Å
Rh ×4 at 0.6625 0.7500 0.4317; neighbours 5 Sb at 2.58–3.18 Å, 8 Rh at 2.89–3.04 Å
Rh ×4 at 0.5394 0.7500 0.7970; neighbours 5 Sb at 2.65–2.92 Å, 8 Rh at 2.89–3.04 Å
Volume 47.1 Å³ per formula unit, formation energy -1.26 eV per formula unit